## KNa3Al4Ge4O16 polymorphs (computed, machine-learned potential, ±18 kJ/mol)

a) P2_1, 383.5 Å³ per formula unit, energy above the lowest 593.9 kJ/mol
   K: 9 O at 2.72–3.51 Å
   Na: 5 to 8 O at 2.35–3.04 Å
   Al: 3 to 4 O at 1.72–1.80 Å
   Ge: 3 to 4 O at 1.72–1.79 Å
   O: 0 to 1 Ge at 1.72–1.79 Å, 0 to 1 Al at 1.72–1.80 Å, 1 to 2 Na at 2.35–3.04 Å, 0 to 2 K at 2.72–3.51 Å, 0 to 1 O at 1.48 Å
b) P2_1, 379.3 Å³ per formula unit, energy above the lowest 0.0 kJ/mol
   K: 11 O at 2.82–3.52 Å
   Na: 5 to 7 O at 2.36–3.04 Å
   Al: 4 O at 1.74 Å
   Ge: 4 O at 1.73 Å
   O: 1 Ge at 1.73 Å, 1 Al at 1.74 Å, 1 to 2 Na at 2.36–3.04 Å, 0 to 2 K at 2.82–3.52 Å

---

## Relaxed crystal structures (±0.05 eV/atom)

### BaAl2Ge2
Space group Pnma (No. 62), 20 atoms in the conventional cell
Cell: a = 10.182 Å, b = 4.255 Å, c = 10.938 Å
Ba ×4; neighbours 7 Ge at 3.29–3.62 Å, 9 Al at 3.39–3.85 Å, 4 Ba at 4.26–5.35 Å
Al ×4; neighbours 4 Ge at 2.53–2.59 Å, 5 Ba at 3.69–3.83 Å
Al ×4; neighbours 4 Ge at 2.57 Å, 4 Ba at 3.39–3.85 Å
Ge ×4; neighbours 4 Al at 2.53–2.59 Å, 3 Ba at 3.29–3.33 Å
Ge ×4; neighbours 4 Al at 2.55–2.57 Å, 4 Ba at 3.53–3.62 Å
Volume 118.5 Å³ per formula unit, formation energy -0.491 eV/atom

### Sc57Pt13
Space group Pm-3 (No. 200), 140 atoms in the conventional cell
Cell: a = 14.419 Å
Sc ×6; neighbours 2 Pt at 2.99 Å, 13 Sc at 3.26–3.58 Å
Sc ×6; neighbours 2 Pt at 2.68 Å, 10 Sc at 3.07–3.57 Å
Sc ×6; neighbours 2 Pt at 2.92 Å, 11 Sc at 3.10–4.12 Å
Sc ×12; neighbours 3 Pt at 2.64–3.24 Å, 11 Sc at 3.08–3.58 Å
Sc ×12; neighbours 2 Pt at 2.65–2.98 Å, 10 Sc at 3.09–3.26 Å
Sc ×12; neighbours 3 Pt at 2.84 Å, 10 Sc at 2.94–3.58 Å
Sc ×12; neighbours 2 Pt at 2.69–2.94 Å, 10 Sc at 3.07–3.15 Å
Sc ×24; neighbours 3 Pt at 3.00–3.43 Å, 11 Sc at 3.19–3.54 Å
Sc ×24; neighbours 3 Pt at 2.88–3.54 Å, 10 Sc at 3.07–3.36 Å
Pt ×1; neighbours 12 Sc at 2.98 Å
Pt ×1; neighbours 12 Sc at 2.94 Å
Pt ×12; neighbours 11 Sc at 2.64–3.54 Å
Pt ×12; neighbours 12 Sc at 2.68–3.43 Å
Volume 1499.0 Å³ per formula unit, formation energy -0.540 eV/atom
Same arrangement of atoms: Sc57Ru13

### VH12Cl3O6
Space group P2_1/c (No. 14), 44 atoms in the conventional cell
Cell: a = 6.448 Å, b = 6.330 Å, c = 11.680 Å, β = 97.63 °
V ×2; neighbours 4 O at 2.00 Å, 2 Cl at 2.36 Å
H ×4; neighbours 1 O at 0.98 Å
H ×4; neighbours 1 O at 0.99 Å
H ×4; neighbours 1 O at 0.99 Å
H ×4; neighbours 1 O at 0.98 Å
H ×4; neighbours 1 O at 0.97 Å
H ×4; neighbours 1 O at 0.97 Å
Cl ×4; neighbours 1 V at 2.36 Å
Cl ×2
O ×4; neighbours 2 H at 0.98–0.99 Å, 1 V at 2.00 Å
O ×4; neighbours 2 H at 0.97 Å
O ×4; neighbours 2 H at 0.98 Å, 1 V at 2.00 Å
Volume 236.2 Å³ per formula unit, formation energy -1.234 eV/atom

---

## Relaxed crystal structures (±0.05 eV per atom)

### Na5Al3Si3GeS3O24
Space group P1 (No. 1), 117 atoms in the conventional cell
Cell: a = 8.419 Å, b = 8.556 Å, c = 21.352 Å, α = 87.26 °, β = 87.78 °, γ = 60.55 °
Na: neighbours 6 to 9 O at 2.16–3.04 Å
Al: neighbours 5 to 6 O at 1.74–2.24 Å
Si: neighbours 4 O at 1.57–1.69 Å
Ge: neighbours 4 to 6 O at 1.71–2.16 Å
S: neighbours 4 O at 1.43–1.52 Å
O: neighbours 0 to 1 S at 1.43–1.52 Å, 0 to 1 Al at 1.74–2.24 Å, 0 to 3 Na at 2.16–3.04 Å, 0 to 1 Si at 1.57–1.69 Å, 0 to 1 Ge at 1.71–2.16 Å
Volume 445.8 Å³ per formula unit, formation energy -95.49 eV per formula unit

### Na3AlSi3Ge3S3O24
Space group P1 (No. 1), 111 atoms in the conventional cell
Cell: a = 8.310 Å, b = 8.423 Å, c = 21.567 Å, α = 87.69 °, β = 89.38 °, γ = 60.88 °
Na: neighbours 6 to 8 O at 2.21–3.03 Å
Al: neighbours 5 to 6 O at 1.74–2.00 Å
Si: neighbours 4 O at 1.57–1.66 Å
Ge: neighbours 5 to 6 O at 1.71–2.14 Å
S: neighbours 4 O at 1.43–1.52 Å
O: neighbours 0 to 1 S at 1.43–1.52 Å, 0 to 1 Al at 1.74–2.00 Å, 0 to 1 Si at 1.57–1.66 Å, 0 to 3 Na at 2.21–3.03 Å, 0 to 1 Ge at 1.71–2.14 Å
Volume 439.2 Å³ per formula unit, formation energy -82.08 eV per formula unit

### Nb6AlGe
Space group Pm-3 (No. 200), 8 atoms in the conventional cell
Cell: a = 5.142 Å
Nb ×6 at 0.5000 0.0000 0.2495; neighbours 10 Nb at 2.57–3.15 Å, 2 Al at 2.87 Å, 2 Ge at 2.88 Å
Al ×1 at 0.0000 0.0000 0.0000; neighbours 12 Nb at 2.87 Å
Ge ×1 at 0.5000 0.5000 0.5000; neighbours 12 Nb at 2.88 Å
Volume 136.0 Å³ per formula unit, formation energy -2.14 eV per formula unit
Same arrangement of atoms: V6CoIr, V6SiC, V6CoNi, V6SiSn

### Nb12Al3Ge
Space group P-1 (No. 2), 16 atoms in the conventional cell
Cell: a = 5.154 Å, b = 5.157 Å, c = 10.309 Å, α = 90.19 °, β = 90.25 °, γ = 90.23 °
Nb ×2 at 0.0082 0.5078 0.3751; neighbours 10 Nb at 2.58–3.22 Å, 2 Al at 2.84–2.92 Å, 2 Ge at 2.84–2.92 Å
Nb ×2 at 0.0108 0.5087 0.8751; neighbours 10 Nb at 2.58–3.24 Å, 4 Al at 2.84–2.93 Å
Nb ×2 at 0.5085 0.7504 0.0049; neighbours 10 Nb at 2.58–3.25 Å, 4 Al at 2.84–2.93 Å
Nb ×2 at 0.5074 0.7492 0.5040; neighbours 10 Nb at 2.57–3.22 Å, 2 Al at 2.84–2.91 Å, 2 Ge at 2.85–2.92 Å
Nb ×2 at 0.2500 0.9912 0.2478; neighbours 10 Nb at 2.58–3.22 Å, 3 Al at 2.84–2.92 Å, 1 Ge at 2.91 Å
Nb ×2 at 0.2504 0.9908 0.7442; neighbours 10 Nb at 2.58–3.25 Å, 1 Ge at 2.83 Å, 3 Al at 2.85–2.94 Å
Al ×2 at 0.4989 0.4999 0.2505; neighbours 12 Nb at 2.84–2.93 Å
Al ×1 at 0.0000 0.0000 0.0000; neighbours 12 Nb at 2.84–2.94 Å
Ge ×1 at 0.0000 0.0000 0.5000; neighbours 12 Nb at 2.83–2.92 Å
Volume 274.0 Å³ per formula unit, formation energy -3.67 eV per formula unit

### Nd2Al3Ge4
Space group Cmce (No. 64), 36 atoms in the conventional cell
Cell: a = 6.008 Å, b = 14.946 Å, c = 7.855 Å
Nd ×8 at 0.5000 0.8862 0.4176; neighbours 8 Ge at 3.07–3.20 Å, 7 Al at 3.23–3.70 Å, 3 Nd at 3.64–3.99 Å
Al ×4 at 0.0000 0.5000 0.0000; neighbours 6 Ge at 2.57–2.81 Å, 6 Nd at 3.51–3.70 Å
Al ×8 at 0.2500 0.7161 0.2500; neighbours 5 Ge at 2.51–2.84 Å, 2 Al at 3.00 Å, 4 Nd at 3.23–3.38 Å
Ge ×8 at 0.2500 0.5478 0.2500; neighbours 3 Al at 2.51–2.57 Å, 4 Nd at 3.13–3.17 Å
Ge ×8 at 0.5000 0.8140 0.0520; neighbours 5 Al at 2.61–2.84 Å, 4 Nd at 3.07–3.20 Å
Volume 176.3 Å³ per formula unit, formation energy -5.00 eV per formula unit

### NdAl2Ge2
Space group P-3m1 (No. 164), 5 atoms in the conventional cell
Cell: a = 4.235 Å, c = 6.840 Å
Nd ×1 at 0.0000 0.0000 0.5000; neighbours 6 Ge at 3.04 Å, 6 Al at 3.47 Å, 6 Nd at 4.24 Å
Al ×2 at 0.6667 0.3333 0.8595; neighbours 4 Ge at 2.53–2.58 Å, 3 Nd at 3.47 Å
Ge ×2 at 0.6667 0.3333 0.2360; neighbours 4 Al at 2.53–2.58 Å, 3 Nd at 3.04 Å
Volume 106.3 Å³ per formula unit, formation energy -2.62 eV per formula unit
Same arrangement of atoms: PrAl2Ge2

---

## Isostructural Li4Al3Ge3LO12, L = Cl, Br and I, P-43n (No. 218) (±0.03 eV/atom)

compound	a (Å)	volume per formula unit (Å³)	energy of formation (eV/atom)
Li4Al3Ge3ClO12	8.558	313.4	-2.609
Li4Al3Ge3BrO12	8.612	319.4	-2.590
Li4Al3Ge3IO12	8.691	328.2	-2.565